Relaxed crystal structure (calculated, ±5 kJ/mol per atom)

### Tb2CoGa8
Space group P4/mmm (No. 123), 11 atoms in the conventional cell
Cell: a = 4.198 Å, c = 10.979 Å
Tb ×2 at 0.0000 0.0000 0.6934; neighbours 12 Ga at 2.96–2.99 Å, 1 Co at 3.37 Å, 5 Tb at 4.20–4.25 Å
Ga ×4 at 0.5000 0.0000 0.8831; neighbours 2 Co at 2.46 Å, 7 Ga at 2.57–2.97 Å, 2 Tb at 2.96 Å
Ga ×2 at 0.5000 0.0000 0.5000; neighbours 8 Ga at 2.97–3.00 Å, 4 Tb at 2.99 Å
Ga ×2 at 0.5000 0.5000 0.6956; neighbours 8 Ga at 2.94–3.00 Å, 4 Tb at 2.97 Å
Co ×1 at 0.0000 0.0000 0.0000; neighbours 8 Ga at 2.46 Å, 2 Tb at 3.37 Å
Volume 193.5 Å³ per formula unit, formation energy −602 kJ/mol